## Relaxed crystal structures (calculated, ±0.07 eV per atom)

### Ta3NbV4O20
Space group P1 (No. 1), 28 atoms in the conventional cell
Cell: a = 5.498 Å, b = 6.911 Å, c = 11.895 Å, α = 90.08 °, β = 90.00 °, γ = 90.03 °
Ta ×1 at 0.0058 0.6544 0.9392; neighbours 6 O at 1.88–2.05 Å
Ta ×1 at 0.4919 0.1564 0.5601; neighbours 6 O at 1.87–2.08 Å
Ta ×1 at 0.5060 0.3489 0.0603; neighbours 6 O at 1.88–2.07 Å
Nb ×1 at 0.9957 0.8521 0.4404; neighbours 6 O at 1.83–2.13 Å
V ×1 at 0.9948 0.0307 0.1532; neighbours 4 O at 1.68–1.75 Å
V ×1 at 0.9881 0.4709 0.6529; neighbours 4 O at 1.68–1.74 Å
V ×1 at 0.4953 0.9704 0.8462; neighbours 4 O at 1.68–1.74 Å
V ×1 at 0.4918 0.5288 0.3474; neighbours 4 O at 1.66–1.75 Å
O ×1 at 0.0140 0.9730 0.2963; neighbours 1 V at 1.75 Å, 1 Nb at 1.91 Å
O ×1 at 0.0101 0.5243 0.7954; neighbours 1 V at 1.74 Å, 1 Ta at 1.93 Å
O ×1 at 0.5173 0.0274 0.7041; neighbours 1 V at 1.74 Å, 1 Ta at 1.94 Å
O ×1 at 0.5119 0.4762 0.2037; neighbours 1 V at 1.75 Å, 1 Ta at 1.92 Å
O ×1 at 0.2246 0.6328 0.3723; neighbours 1 V at 1.66 Å, 1 Nb at 2.13 Å
O ×1 at 0.7252 0.8202 0.8835; neighbours 1 V at 1.70 Å, 1 Ta at 2.03 Å
O ×1 at 0.7184 0.3662 0.6283; neighbours 1 V at 1.68 Å, 1 Ta at 2.08 Å
O ×1 at 0.2245 0.1807 0.1169; neighbours 1 V at 1.69 Å, 1 Ta at 2.05 Å
O ×1 at 0.2185 0.3161 0.6145; neighbours 1 V at 1.72 Å, 1 Ta at 1.97 Å
O ×1 at 0.7254 0.1375 0.1294; neighbours 1 V at 1.68 Å, 1 Ta at 2.07 Å
O ×1 at 0.7224 0.6791 0.3861; neighbours 1 V at 1.70 Å, 1 Nb at 2.03 Å
O ×1 at 0.2252 0.8624 0.8691; neighbours 1 V at 1.68 Å, 1 Ta at 2.05 Å
O ×1 at 0.2908 0.9706 0.4935; neighbours 1 Ta at 1.87 Å, 1 Nb at 1.92 Å
O ×1 at 0.7891 0.4785 0.0073; neighbours 2 Ta at 1.88–1.90 Å
O ×1 at 0.7907 0.0253 0.5080; neighbours 1 Nb at 1.83 Å, 1 Ta at 1.98 Å
O ×1 at 0.2885 0.5223 0.9916; neighbours 2 Ta at 1.88–1.91 Å
O ×1 at 0.0105 0.8234 0.0758; neighbours 1 V at 1.70 Å, 1 Ta at 2.00 Å
O ×1 at 0.0068 0.6773 0.5779; neighbours 1 V at 1.69 Å, 1 Nb at 2.04 Å
O ×1 at 0.5088 0.1770 0.9241; neighbours 1 V at 1.70 Å, 1 Ta at 2.01 Å
O ×1 at 0.5078 0.3170 0.4223; neighbours 1 V at 1.72 Å, 1 Ta at 1.98 Å
Volume 452.0 Å³ per formula unit, formation energy −74.41 eV per formula unit

### BeRu2Si
Space group Fm-3m (No. 225), 16 atoms in the conventional cell
Cell: a = 5.682 Å
Be ×4 at 0.0000 0.5000 0.0000; neighbours 8 Ru at 2.46 Å
Si ×4 at 0.0000 0.0000 0.0000; neighbours 8 Ru at 2.46 Å
Ru ×8 at 0.2500 0.2500 0.2500; neighbours 4 Be at 2.46 Å, 4 Si at 2.46 Å, 6 Ru at 2.84 Å
Volume 45.9 Å³ per formula unit, formation energy −2.01 eV per formula unit
Same arrangement of atoms: Sr2PdAu, Sc2AgGa, Yb2PdAu, MgPm2Sn

### Be13Pu
Space group Fm-3c (No. 226), 112 atoms in the conventional cell
Cell: a = 10.174 Å
Pu ×8 at 0.2500 0.7500 0.2500; neighbours 24 Be at 2.99 Å
Be ×8 at 0.0000 0.0000 0.0000; neighbours 12 Be at 2.14 Å
Be ×96 at 0.1146 0.8238 0.0000; neighbours 10 Be at 2.14–2.33 Å, 2 Pu at 2.99 Å
Volume 131.6 Å³ per formula unit, formation energy −2.29 eV per formula unit
Same arrangement of atoms: Be13Er, Be13Th, Be13Sc, Be13Ce

---

## Crystal structures of Ta2Ni (±0.5 kcal/mol)

A) P6_3/mcm, 47.2 Å³ per formula unit, energy above the lowest 24.7 kcal/mol
   Ta: 6 Ni at 2.80 Å, 12 Ta at 2.86–3.93 Å
   Ta: 10 Ta at 2.75–3.93 Å, 4 Ni at 2.81 Å
   Ni: 3 Ni at 2.80 Å, 9 Ta at 2.80 Å

B) I4/mcm, 46.3 Å³ per formula unit, energy above the lowest 0.0 kcal/mol
   Ta: 4 Ni at 2.62 Å, 11 Ta at 2.78–3.29 Å
   Ni: 2 Ni at 2.42 Å, 8 Ta at 2.62 Å

---

## Reactions of solids, 0 K

2 Ta2O5 + Li2O = Li2Ta4O11   -132 ± 30 kJ/mol
5 NaF + 3 AlF3 = Na5Al3F14   -146 ± 15 kJ/mol
4 SrO + 3 Fe2O3 = Sr4Fe6O13   -149 ± 40 kJ/mol
MnF2 + 4 LiF = Li4MnF6   45 ± 8 kJ/mol
Li3N + AlN = Li3AlN2   -86 ± 20 kJ/mol
CsBr + 2 BaBr2 = CsBa2Br5   -8 ± 6 kJ/mol
4 CsF + 3 CoF2 = Cs4Co3F10   -153 ± 12 kJ/mol
TiF4 + 6 SnF2 = TiSn6F16   -67 ± 16 kJ/mol

---

## Crystal structures of Ta2O5 (±7 meV/atom)

1) C2/c, 82.6 Å³ per formula unit, energy above the lowest 0 meV/atom
   Ta: 6 O at 1.82–2.15 Å
   O: 2 to 3 Ta at 1.82–2.15 Å
2) Cm, 88.4 Å³ per formula unit, energy above the lowest 63 meV/atom
   Ta: 5 to 7 O at 1.85–2.27 Å
   O: 2 to 3 Ta at 1.85–2.27 Å
3) Cmcm, 96.7 Å³ per formula unit, energy above the lowest 92 meV/atom
   Ta: 6 O at 1.82–2.22 Å
   O: 2 to 3 Ta at 1.82–2.22 Å
4) Pbam, 85.4 Å³ per formula unit, energy above the lowest 29 meV/atom
   Ta: 6 O at 1.92–2.08 Å
   O: 2 to 3 Ta at 1.92–2.08 Å
5) P1, 87.1 Å³ per formula unit, energy above the lowest 39 meV/atom
   Ta: 6 to 7 O at 1.87–2.79 Å
   O: 2 to 3 Ta at 1.87–2.79 Å
6) C2/m, 96.3 Å³ per formula unit, energy above the lowest 23 meV/atom
   Ta: 6 O at 1.81–2.17 Å
   O: 2 to 3 Ta at 1.81–2.17 Å
7) C2/m, 84.9 Å³ per formula unit, energy above the lowest 106 meV/atom
   Ta: 7 O at 1.89–2.08 Å
   O: 2 to 3 Ta at 1.89–2.08 Å
8) I-42m, 119.0 Å³ per formula unit, energy above the lowest 142 meV/atom
   Ta: 5 O at 1.85–1.99 Å
   O: 2 Ta at 1.85–1.99 Å